Crystal structures (computed, ±3 kJ/mol per atom)

### K5InHfMo6O24
Space group R-3c (No. 167), 222 atoms in the conventional cell
Cell: a = 10.529 Å, c = 37.416 Å
K ×12; neighbours 9 O at 2.80–3.14 Å
K ×18; neighbours 12 O at 2.76–3.43 Å
Hf ×6; neighbours 6 O at 2.06 Å
In ×6; neighbours 6 O at 2.13 Å
Mo ×36; neighbours 4 O at 1.72–1.81 Å
O ×36; neighbours 1 Mo at 1.80 Å, 1 In at 2.13 Å, 2 K at 2.99–3.14 Å
O ×36; neighbours 1 Mo at 1.72 Å, 2 K at 2.76–2.89 Å
O ×36; neighbours 1 Mo at 1.81 Å, 1 Hf at 2.06 Å, 2 K at 3.36–3.43 Å
O ×36; neighbours 1 Mo at 1.74 Å, 3 K at 2.80–3.24 Å
Volume 598.8 Å³ per formula unit, formation energy -8089 kJ/mol
Same arrangement of atoms: K5LuHfMo6O24

### K5InHfMo6O24
Space group R3 (No. 146), 222 atoms in the conventional cell
Cell: a = 10.529 Å, c = 37.501 Å
K ×3; neighbours 9 O at 2.79–3.07 Å
K ×3; neighbours 9 O at 2.75–3.13 Å
K ×3; neighbours 9 O at 2.74–3.38 Å
K ×3; neighbours 9 O at 2.81–3.06 Å
K ×9; neighbours 11 O at 2.73–3.50 Å
K ×9; neighbours 12 O at 2.74–3.51 Å
Hf ×3; neighbours 6 O at 2.04–2.09 Å
Hf ×3; neighbours 6 O at 2.05–2.08 Å
In ×3; neighbours 6 O at 2.11–2.14 Å
In ×3; neighbours 6 O at 2.12–2.14 Å
Mo ×9; neighbours 4 O at 1.72–1.84 Å
Mo ×9; neighbours 4 O at 1.73–1.82 Å
Mo ×9; neighbours 4 O at 1.73–1.81 Å
Mo ×9; neighbours 4 O at 1.72–1.82 Å
O ×9; neighbours 1 Mo at 1.74 Å, 3 K at 2.79–3.41 Å
O ×9; neighbours 1 Mo at 1.74 Å, 3 K at 2.75–3.13 Å
O ×9; neighbours 1 Mo at 1.74 Å, 3 K at 2.74–3.33 Å
O ×9; neighbours 1 Mo at 1.73 Å, 3 K at 2.81–3.26 Å
O ×9; neighbours 1 Mo at 1.84 Å, 1 Hf at 2.05 Å, 2 K at 3.00–3.38 Å
O ×9; neighbours 1 Mo at 1.79 Å, 1 In at 2.14 Å, 2 K at 3.06–3.10 Å
O ×9; neighbours 1 Mo at 1.81 Å, 1 In at 2.12 Å, 2 K at 2.94–3.07 Å
O ×9; neighbours 1 Mo at 1.82 Å, 1 Hf at 2.08 Å, 2 K at 3.13–3.17 Å
O ×9; neighbours 1 Mo at 1.78 Å, 1 In at 2.14 Å, 2 K at 3.23–3.25 Å
O ×9; neighbours 1 Mo at 1.82 Å, 1 Hf at 2.04 Å, 1 K at 3.50 Å
O ×9; neighbours 1 Mo at 1.79 Å, 1 In at 2.11 Å, 2 K at 3.20–3.23 Å
O ×9; neighbours 1 Mo at 1.80 Å, 1 Hf at 2.09 Å, 2 K at 3.44–3.51 Å
O ×9; neighbours 1 Mo at 1.72 Å, 2 K at 2.73–2.88 Å
O ×9; neighbours 1 Mo at 1.73 Å, 2 K at 2.81–2.87 Å
O ×9; neighbours 1 Mo at 1.73 Å, 2 K at 2.74–2.98 Å
O ×9; neighbours 1 Mo at 1.72 Å, 2 K at 2.78–2.91 Å
Volume 600.1 Å³ per formula unit, formation energy -8086 kJ/mol

### KInHfNbO6
Space group F-43m (No. 216), 40 atoms in the conventional cell
Cell: a = 8.070 Å
K ×4; neighbours 12 O at 2.85 Å
Hf ×4; neighbours 6 O at 2.06 Å
Nb ×4; neighbours 6 O at 1.97 Å
In ×4; neighbours 12 O at 2.85 Å
O ×24; neighbours 1 Nb at 1.97 Å, 1 Hf at 2.06 Å, 2 In at 2.85 Å, 2 K at 2.85 Å
Volume 131.4 Å³ per formula unit, formation energy -2519 kJ/mol
Same arrangement of atoms: BaSrEuWO6, NaSrSmFeO6, BaNiCeEuO6, BaCaCrSbO6

### Na5In3HfP6O24
Space group P1 (No. 1), 117 atoms in the conventional cell
Cell: a = 8.925 Å, b = 8.929 Å, c = 21.997 Å, α = 89.96 °, β = 89.84 °, γ = 60.04 °
Na: neighbours 6 to 8 O at 2.31–3.04 Å
Hf: neighbours 6 O at 1.98–2.12 Å
In: neighbours 6 O at 2.02–2.22 Å
P: neighbours 4 O at 1.51–1.57 Å
O: neighbours 1 P at 1.51–1.57 Å, 0 to 1 In at 2.02–2.22 Å, 0 to 3 Na at 2.31–3.04 Å, 0 to 1 Hf at 1.98–2.12 Å
Volume 506.2 Å³ per formula unit, formation energy -9740 kJ/mol

---

Crystal structures (±0.03 eV per atom)

Na3In2Hf2P5SO24
Space group P1 (No. 1), 111 atoms in the conventional cell
Cell: a = 8.818 Å, b = 8.830 Å, c = 22.318 Å, α = 89.88 °, β = 89.88 °, γ = 60.11 °
Na: neighbours 6 to 8 O at 2.32–3.00 Å
Hf: neighbours 6 O at 1.97–2.18 Å
In: neighbours 6 O at 2.04–2.20 Å
P: neighbours 4 O at 1.50–1.55 Å
S: neighbours 4 O at 1.45–1.48 Å
O: neighbours 0 to 1 S at 1.45–1.48 Å, 0 to 1 Hf at 1.97–2.18 Å, 0 to 1 P at 1.50–1.55 Å, 0 to 2 Na at 2.32–3.00 Å, 0 to 1 In at 2.04–2.20 Å
Volume 502.2 Å³ per formula unit, formation energy -97.58 eV per formula unit

Na3InHfSiP2O12
Space group Cc (No. 9), 80 atoms in the conventional cell
Cell: a = 15.390 Å, b = 8.960 Å, c = 9.207 Å, β = 122.93 °
Na ×4 at 0.3033 0.6612 0.9484; neighbours 5 O at 2.28–2.55 Å
Na ×4 at 0.0263 0.6143 0.8066; neighbours 8 O at 2.33–2.99 Å
Na ×4 at 0.6638 0.4226 0.1771; neighbours 6 O at 2.31–2.63 Å
Hf ×4 at 0.8966 0.7524 0.9539; neighbours 6 O at 2.00–2.15 Å
In ×4 at 0.0923 0.7427 0.5528; neighbours 6 O at 2.00–2.19 Å
Si ×4 at 0.1385 0.3916 0.7477; neighbours 4 O at 1.60–1.64 Å
P ×4 at 0.9966 0.9555 0.7577; neighbours 4 O at 1.51–1.55 Å
P ×4 at 0.8542 0.3916 0.7678; neighbours 4 O at 1.52–1.55 Å
O ×4 at 0.1490 0.5687 0.7297; neighbours 1 Si at 1.61 Å, 1 In at 2.07 Å, 2 Na at 2.28–2.39 Å
O ×4 at 0.8623 0.5621 0.7972; neighbours 1 P at 1.55 Å, 1 Hf at 2.11 Å, 2 Na at 2.52–2.63 Å
O ×4 at 0.4323 0.5518 0.5934; neighbours 1 P at 1.54 Å, 1 Hf at 2.06 Å, 1 Na at 2.55 Å
O ×4 at 0.5556 0.5485 0.9206; neighbours 1 P at 1.51 Å, 1 In at 2.13 Å, 1 Na at 2.31 Å
O ×4 at 0.7456 0.3437 0.7117; neighbours 1 P at 1.52 Å, 1 In at 2.18 Å, 2 Na at 2.37–2.47 Å
O ×4 at 0.2459 0.3038 0.8081; neighbours 1 Si at 1.63 Å, 1 Hf at 2.00 Å, 1 Na at 2.35 Å
O ×4 at 0.8778 0.3621 0.6282; neighbours 1 P at 1.54 Å, 1 Hf at 2.05 Å, 1 Na at 2.99 Å
O ×4 at 0.1067 0.3814 0.8860; neighbours 1 Si at 1.60 Å, 1 In at 2.00 Å, 1 Na at 2.33 Å
O ×4 at 0.9303 0.3101 0.9367; neighbours 1 P at 1.53 Å, 1 In at 2.16 Å, 2 Na at 2.42–2.96 Å
O ×4 at 0.0503 0.3064 0.5698; neighbours 1 Si at 1.64 Å, 1 Hf at 2.07 Å, 2 Na at 2.35–2.52 Å
O ×4 at 0.0742 0.8616 0.7427; neighbours 1 P at 1.53 Å, 1 In at 2.19 Å, 2 Na at 2.50–2.63 Å
O ×4 at 0.9184 0.8516 0.7638; neighbours 1 P at 1.55 Å, 1 Hf at 2.15 Å, 2 Na at 2.45–2.59 Å
Volume 266.4 Å³ per formula unit, formation energy -55.38 eV per formula unit

Na7In2Hf2Si3P3O24
Space group P1 (No. 1), 123 atoms in the conventional cell
Cell: a = 9.063 Å, b = 9.069 Å, c = 21.914 Å, α = 89.89 °, β = 89.52 °, γ = 60.12 °
Na: neighbours 6 to 8 O at 2.37–3.05 Å
Hf: neighbours 6 O at 1.99–2.16 Å
In: neighbours 6 O at 2.04–2.29 Å
Si: neighbours 4 O at 1.60–1.64 Å
P: neighbours 4 O at 1.52–1.55 Å
O: neighbours 0 to 1 P at 1.52–1.55 Å, 0 to 1 Hf at 1.99–2.16 Å, 1 to 3 Na at 2.37–3.05 Å, 0 to 1 Si at 1.60–1.64 Å, 0 to 1 In at 2.04–2.29 Å
Volume 520.5 Å³ per formula unit, formation energy -114.24 eV per formula unit